## Relaxed crystal structures (computed, from a machine-learned potential, ±5 kJ/mol per atom)

Mg14AlBi
Space group Amm2 (No. 38), 32 atoms in the conventional cell
Cell: a = 10.315 Å, b = 6.429 Å, c = 10.954 Å
Mg ×2 at 0.5000 0.5000 0.8349; neighbours 12 Mg at 3.16–3.21 Å
Mg ×2 at 0.5000 0.0000 0.8359; neighbours 12 Mg at 3.15–3.21 Å
Mg ×4 at 0.0000 0.2496 0.5835; neighbours 8 Mg at 3.14–3.22 Å, 2 Al at 3.15–3.20 Å, 2 Bi at 3.15–3.20 Å
Mg ×4 at 0.5000 0.2517 0.5844; neighbours 12 Mg at 3.13–3.24 Å
Mg ×8 at 0.2487 0.2439 0.4170; neighbours 10 Mg at 3.13–3.29 Å, 1 Al at 3.15 Å, 1 Bi at 3.19 Å
Mg ×4 at 0.2455 0.5000 0.6676; neighbours 1 Al at 3.10 Å, 11 Mg at 3.14–3.22 Å
Mg ×4 at 0.2548 0.0000 0.6645; neighbours 11 Mg at 3.13–3.22 Å, 1 Bi at 3.20 Å
Al ×2 at 0.0000 0.5000 0.8304; neighbours 10 Mg at 3.10–3.20 Å, 2 Bi at 3.21 Å
Bi ×2 at 0.0000 0.0000 0.8310; neighbours 10 Mg at 3.15–3.20 Å, 2 Al at 3.21 Å
Volume 363.2 Å³ per formula unit, formation energy -6 kJ/mol

TbN3O9
Space group P2_1/c (No. 14), 52 atoms in the conventional cell
Cell: a = 10.937 Å, b = 6.144 Å, c = 9.619 Å, β = 93.02 °
Tb ×4 at 0.7632 0.3221 0.7904; neighbours 10 O at 2.35–2.66 Å
N ×4 at 0.0062 0.6133 0.6700; neighbours 3 O at 1.23–1.26 Å
N ×4 at 0.2897 0.2717 0.6932; neighbours 3 O at 1.24–1.26 Å
N ×4 at 0.6166 0.2854 0.0326; neighbours 3 O at 1.22–1.30 Å
O ×4 at 0.0762 0.5713 0.7748; neighbours 1 N at 1.26 Å, 1 Tb at 2.44 Å
O ×4 at 0.0461 0.7369 0.5795; neighbours 1 N at 1.25 Å, 1 Tb at 2.43 Å
O ×4 at 0.9020 0.5369 0.6565; neighbours 1 N at 1.23 Å, 1 Tb at 2.43 Å
O ×4 at 0.2223 0.1805 0.6009; neighbours 1 N at 1.26 Å, 1 Tb at 2.44 Å
O ×4 at 0.3145 0.4680 0.6856; neighbours 1 N at 1.24 Å, 1 Tb at 2.35 Å
O ×4 at 0.3328 0.1591 0.7919; neighbours 1 N at 1.25 Å, 1 Tb at 2.43 Å
O ×4 at 0.7349 0.2705 0.0445; neighbours 1 N at 1.30 Å, 2 Tb at 2.44–2.50 Å
O ×4 at 0.5715 0.3433 0.9180; neighbours 1 N at 1.24 Å, 1 Tb at 2.49 Å
O ×4 at 0.5588 0.2401 0.1338; neighbours 1 N at 1.22 Å, 1 Tb at 2.66 Å
Volume 161.4 Å³ per formula unit, formation energy -1255 kJ/mol

K2FeGe3Se8
Space group P2_1 (No. 4), 56 atoms in the conventional cell
Cell: a = 7.401 Å, b = 12.220 Å, c = 17.475 Å, β = 96.71 °
K ×2 at 0.2500 0.7556 0.2066; neighbours 7 Se at 3.25–3.91 Å
K ×2 at 0.2229 0.0784 0.0772; neighbours 8 Se at 3.28–3.93 Å
K ×2 at 0.2363 0.7092 0.5765; neighbours 8 Se at 3.27–4.10 Å
K ×2 at 0.2554 0.0435 0.6949; neighbours 8 Se at 3.33–3.89 Å
Fe ×2 at 0.9957 0.8945 0.9087; neighbours 4 Se at 2.44–2.48 Å
Fe ×2 at 0.4438 0.9077 0.3926; neighbours 4 Se at 2.44–2.48 Å
Ge ×2 at 0.7338 0.8255 0.7352; neighbours 4 Se at 2.29–2.39 Å
Ge ×2 at 0.7489 0.8524 0.0733; neighbours 4 Se at 2.31–2.40 Å
Ge ×2 at 0.7305 0.9420 0.5726; neighbours 4 Se at 2.30–2.39 Å
Ge ×2 at 0.4864 0.9180 0.8921; neighbours 4 Se at 2.31–2.42 Å
Ge ×2 at 0.6857 0.9686 0.2304; neighbours 4 Se at 2.31–2.39 Å
Ge ×2 at 0.9541 0.8787 0.4030; neighbours 4 Se at 2.31–2.42 Å
Se ×2 at 0.4406 0.8083 0.7763; neighbours 2 Ge at 2.37–2.42 Å, 2 K at 3.42–3.83 Å
Se ×2 at 0.0326 0.8094 0.0385; neighbours 1 Ge at 2.31 Å, 1 Fe at 2.48 Å, 3 K at 3.25–3.84 Å
Se ×2 at 0.5002 0.7812 0.9911; neighbours 2 Ge at 2.36–2.40 Å, 1 K at 3.51 Å
Se ×2 at 0.7451 0.0256 0.9029; neighbours 1 Ge at 2.31 Å, 1 Fe at 2.44 Å, 1 K at 3.40 Å
Se ×2 at 0.2314 0.0292 0.8905; neighbours 1 Ge at 2.32 Å, 1 Fe at 2.45 Å, 2 K at 3.33–3.45 Å
Se ×2 at 0.9721 0.7481 0.8123; neighbours 1 Ge at 2.29 Å, 1 Fe at 2.45 Å, 1 K at 3.28 Å
Se ×2 at 0.6999 0.7549 0.6069; neighbours 2 Ge at 2.38 Å, 2 K at 3.45–4.10 Å
Se ×2 at 0.7805 0.0121 0.7012; neighbours 2 Ge at 2.39 Å, 3 K at 3.40–3.89 Å
Se ×2 at 0.0561 0.5275 0.6866; neighbours 2 Ge at 2.37–2.40 Å, 1 K at 3.32 Å
Se ×2 at 0.7078 0.0398 0.1047; neighbours 2 Ge at 2.38 Å, 2 K at 3.60–3.93 Å
Se ×2 at 0.7217 0.7803 0.1990; neighbours 2 Ge at 2.39 Å, 3 K at 3.43–3.91 Å
Se ×2 at 0.0126 0.9729 0.5249; neighbours 2 Ge at 2.37–2.42 Å, 3 K at 3.40–3.76 Å
Se ×2 at 0.5155 0.5285 0.4939; neighbours 1 Ge at 2.30 Å, 1 Fe at 2.46 Å, 2 K at 3.45–3.89 Å
Se ×2 at 0.5960 0.5090 0.7315; neighbours 1 Ge at 2.31 Å, 1 Fe at 2.48 Å, 2 K at 3.43–3.56 Å
Se ×2 at 0.7960 0.2678 0.6072; neighbours 1 Ge at 2.32 Å, 1 Fe at 2.46 Å, 2 K at 3.27–3.31 Å
Se ×2 at 0.6923 0.7750 0.4008; neighbours 1 Ge at 2.31 Å, 1 Fe at 2.44 Å, 1 K at 3.33 Å
Volume 392.4 Å³ per formula unit, formation energy -891 kJ/mol

LiV6O11F
Space group Cm (No. 8), 38 atoms in the conventional cell
Cell: a = 7.669 Å, b = 6.285 Å, c = 8.444 Å, β = 90.13 °
Li ×2 at 0.3029 0.0000 0.3345; neighbours 4 O at 1.77–1.90 Å
V ×2 at 0.0057 0.0000 0.0065; neighbours 5 O at 1.82–2.06 Å, 1 F at 1.98 Å, 1 V at 2.74 Å
V ×2 at 0.9758 0.0000 0.3297; neighbours 6 O at 1.89–2.05 Å, 2 V at 2.74–2.77 Å
V ×2 at 0.0154 0.0000 0.6557; neighbours 5 O at 1.68–2.02 Å, 1 F at 1.97 Å, 1 V at 2.77 Å
V ×2 at 0.5722 0.0000 0.1568; neighbours 5 O at 1.72–1.99 Å
V ×2 at 0.4178 0.0000 0.8336; neighbours 5 O at 1.74–1.93 Å
V ×2 at 0.5783 0.0000 0.5105; neighbours 5 O at 1.74–1.97 Å
O ×2 at 0.1539 0.0000 0.1749; neighbours 1 Li at 1.77 Å, 2 V at 1.82–1.89 Å
O ×2 at 0.1603 0.0000 0.5063; neighbours 2 V at 1.68–2.05 Å, 1 Li at 1.82 Å
O ×2 at 0.1909 0.0000 0.8307; neighbours 3 V at 1.74–2.06 Å
O ×4 at 0.4923 0.8119 0.9971; neighbours 3 V at 1.89–1.96 Å
O ×4 at 0.4996 0.8149 0.3358; neighbours 1 Li at 1.90 Å, 3 V at 1.97–1.99 Å
O ×4 at 0.4967 0.8115 0.6683; neighbours 3 V at 1.89–1.97 Å
O ×2 at 0.7963 0.0000 0.1580; neighbours 3 V at 1.72–2.06 Å
O ×2 at 0.8057 0.0000 0.5098; neighbours 3 V at 1.74–2.02 Å
F ×2 at 0.8396 0.0000 0.8262; neighbours 2 V at 1.97 Å
Volume 203.5 Å³ per formula unit, formation energy -4586 kJ/mol